## Crystal structures of MgTiSi2O6 (computed, ±7 meV/atom)

A) Pbca, 106.2 Å³ per formula unit, energy above the lowest 0 meV/atom; a = 5.201 Å, b = 18.345 Å, c = 8.900 Å
   Mg: 6 O at 2.03–2.14 Å
   Ti: 6 O at 2.13–2.35 Å
   Si: 4 O at 1.59–1.68 Å
   O: 1 to 2 Si at 1.59–1.68 Å, 0 to 2 Mg at 2.03–2.14 Å, 1 Ti at 2.13–2.35 Å

B) P-1, 102.5 Å³ per formula unit, energy above the lowest 10 meV/atom; a = 4.921 Å, b = 6.486 Å, c = 6.553 Å, α = 85.4 °, β = 83.3 °, γ = 81.3 °
   Mg: 6 O at 1.99–2.33 Å
   Ti: 6 O at 2.12–2.20 Å, 1 Ti at 2.55 Å
   Si: 4 O at 1.58–1.68 Å
   O: 1 to 2 Si at 1.58–1.68 Å, 1 Mg at 1.99–2.33 Å, 0 to 2 Ti at 2.12–2.20 Å

* * *

## Crystal structures of MgTiSiO5 (±5 kJ/mol)

A) Cc, 83.6 Å³ per formula unit, relative energy 9.4 kJ/mol
   Mg: 6 O at 2.07–2.37 Å
   Ti: 6 O at 1.75–2.09 Å
   Si: 4 O at 1.61–1.65 Å
   O: 0 to 1 Si at 1.61–1.65 Å, 1 to 2 Ti at 1.75–2.09 Å, 1 to 2 Mg at 2.07–2.37 Å

B) P1, 84.1 Å³ per formula unit, relative energy 0.0 kJ/mol
   Mg: 5 O at 1.99–2.25 Å
   Ti: 6 O at 1.75–2.06 Å
   Si: 4 O at 1.61–1.66 Å
   O: 0 to 1 Si at 1.61–1.66 Å, 1 to 2 Ti at 1.75–2.06 Å, 0 to 2 Mg at 1.99–2.25 Å